Relaxed crystal structures (computed, ±0.03 eV per atom)

Li2Sr4Al2Ta2N8O
Space group P2_1/c (No. 14), 38 atoms in the conventional cell
Cell: a = 5.987 Å, b = 9.983 Å, c = 10.766 Å, β = 119.93 °
Sr ×4 at 0.0653 0.7585 0.5723; neighbours 1 O at 2.50 Å, 5 N at 2.58–2.88 Å
Sr ×4 at 0.7390 0.9343 0.2009; neighbours 7 N at 2.69–3.19 Å, 1 O at 2.87 Å
Li ×4 at 0.6926 0.0111 0.4971; neighbours 1 O at 1.83 Å, 3 N at 2.12–2.44 Å
Ta ×4 at 0.7244 0.5977 0.2619; neighbours 4 N at 1.91–1.95 Å
Al ×4 at 0.3847 0.7533 0.4034; neighbours 4 N at 1.84–1.88 Å
N ×4 at 0.6177 0.6300 0.4033; neighbours 1 Al at 1.86 Å, 1 Ta at 1.95 Å, 3 Sr at 2.69–2.98 Å
N ×4 at 0.0664 0.6676 0.3312; neighbours 1 Al at 1.87 Å, 1 Ta at 1.93 Å, 4 Sr at 2.70–3.19 Å
N ×4 at 0.5034 0.8054 0.5902; neighbours 1 Al at 1.84 Å, 1 Ta at 1.91 Å, 1 Li at 2.12 Å, 2 Sr at 2.58–2.73 Å
N ×4 at 0.3131 0.9113 0.2946; neighbours 1 Al at 1.88 Å, 1 Ta at 1.94 Å, 2 Li at 2.39–2.44 Å, 3 Sr at 2.69–3.18 Å
O ×2 at 0.0000 0.0000 0.5000; neighbours 2 Li at 1.83 Å, 4 Sr at 2.50–2.87 Å
Volume 278.8 Å³ per formula unit, formation energy -27.25 eV per formula unit

---

NaLiAlTiP3O12
Space group C2 (No. 5), 76 atoms in the conventional cell
Cell: a = 14.436 Å, b = 8.409 Å, c = 8.670 Å, β = 124.01 °
Na ×4 at 0.7398 0.6992 0.7393; neighbours 8 O at 2.28–2.98 Å
Li ×4 at 0.2050 0.0273 0.0795; neighbours 4 O at 1.95–2.18 Å
Ti ×4 at 0.8889 0.2570 0.6815; neighbours 6 O at 1.90–1.97 Å
Al ×4 at 0.8949 0.7522 0.1935; neighbours 6 O at 1.83–1.99 Å
P ×2 at 0.5000 0.4686 0.0000; neighbours 4 O at 1.52–1.54 Å
P ×4 at 0.6431 0.1066 0.5115; neighbours 4 O at 1.49–1.55 Å
P ×4 at 0.6457 0.9051 0.0048; neighbours 4 O at 1.52–1.55 Å
P ×2 at 0.5000 0.5256 0.5000; neighbours 4 O at 1.51–1.54 Å
O ×4 at 0.9639 0.6765 0.6428; neighbours 1 P at 1.49 Å, 1 Al at 1.83 Å
O ×4 at 0.5859 0.4310 0.6687; neighbours 1 P at 1.51 Å, 1 Al at 1.84 Å, 1 Na at 2.98 Å
O ×4 at 0.4322 0.3700 0.0503; neighbours 1 P at 1.52 Å, 1 Al at 1.89 Å, 1 Li at 2.11 Å, 1 Na at 2.94 Å
O ×4 at 0.5891 0.5742 0.1594; neighbours 1 P at 1.54 Å, 1 Ti at 1.97 Å, 1 Li at 2.18 Å
O ×4 at 0.7606 0.6787 0.4957; neighbours 1 P at 1.55 Å, 1 Ti at 1.93 Å, 1 Na at 2.30 Å
O ×4 at 0.1674 0.6322 0.7056; neighbours 1 P at 1.53 Å, 1 Al at 1.86 Å, 1 Li at 1.95 Å
O ×4 at 0.6463 0.9246 0.4921; neighbours 1 P at 1.54 Å, 1 Ti at 1.91 Å, 1 Na at 2.60 Å
O ×4 at 0.1449 0.5833 0.9765; neighbours 1 P at 1.52 Å, 1 Al at 1.89 Å, 1 Na at 2.28 Å
O ×4 at 0.6626 0.8800 0.1937; neighbours 1 P at 1.53 Å, 1 Ti at 1.92 Å, 1 Na at 2.93 Å
O ×4 at 0.7576 0.3294 0.9995; neighbours 1 P at 1.55 Å, 1 Al at 1.99 Å, 1 Li at 2.10 Å, 1 Na at 2.50 Å
O ×4 at 0.4326 0.6333 0.5475; neighbours 1 P at 1.54 Å, 1 Ti at 1.91 Å, 1 Na at 2.40 Å
O ×4 at 0.4614 0.8257 0.1485; neighbours 1 P at 1.52 Å, 1 Ti at 1.90 Å
Volume 218.1 Å³ per formula unit, formation energy -54.02 eV per formula unit

Relaxed crystal structures (±0.05 eV per atom)

NaLiAl4Si2O12
Space group Cc (No. 9), 80 atoms in the conventional cell
Cell: a = 5.235 Å, b = 8.941 Å, c = 18.936 Å, β = 95.25 °
Na ×4 at 0.4971 0.5857 0.7491; neighbours 6 O at 2.48–2.62 Å
Li ×4 at 0.2589 0.2450 0.9984; neighbours 6 O at 2.13–2.29 Å
Al ×4 at 0.7171 0.9090 0.4991; neighbours 6 O at 1.79–1.98 Å
Al ×4 at 0.2786 0.0956 0.4989; neighbours 6 O at 1.83–1.89 Å
Al ×4 at 0.5422 0.7487 0.3530; neighbours 4 O at 1.74–1.77 Å
Al ×4 at 0.4591 0.9233 0.6448; neighbours 4 O at 1.73–1.78 Å
Si ×4 at 0.5335 0.0813 0.3530; neighbours 4 O at 1.61–1.68 Å
Si ×4 at 0.4508 0.2544 0.6451; neighbours 4 O at 1.61–1.68 Å
O ×4 at 0.6343 0.9243 0.3250; neighbours 1 Si at 1.61 Å, 1 Al at 1.74 Å, 1 Na at 2.49 Å
O ×4 at 0.3602 0.0956 0.6742; neighbours 1 Si at 1.61 Å, 1 Al at 1.73 Å, 1 Na at 2.48 Å
O ×4 at 0.5412 0.0694 0.4417; neighbours 1 Si at 1.68 Å, 2 Al at 1.84–1.98 Å, 1 Li at 2.23 Å
O ×4 at 0.7788 0.8864 0.6739; neighbours 1 Si at 1.61 Å, 1 Al at 1.74 Å, 1 Na at 2.49 Å
O ×4 at 0.5262 0.4596 0.4641; neighbours 1 O at 1.58 Å, 2 Al at 1.86 Å, 1 Li at 2.26 Å
O ×4 at 0.2538 0.7794 0.6641; neighbours 1 Si at 1.61 Å, 1 Al at 1.74 Å, 1 Na at 2.62 Å
O ×4 at 0.6067 0.7518 0.4466; neighbours 3 Al at 1.77–1.89 Å, 1 Li at 2.15 Å
O ×4 at 0.4522 0.9393 0.5511; neighbours 3 Al at 1.78–1.89 Å, 1 Li at 2.13 Å
O ×4 at 0.4666 0.5440 0.5339; neighbours 1 O at 1.58 Å, 2 Al at 1.85–1.88 Å, 1 Li at 2.25 Å
O ×4 at 0.2395 0.1108 0.3231; neighbours 1 Si at 1.61 Å, 1 Al at 1.74 Å, 1 Na at 2.52 Å
O ×4 at 0.3942 0.2508 0.5565; neighbours 1 Si at 1.68 Å, 2 Al at 1.83–1.96 Å, 1 Li at 2.29 Å
O ×4 at 0.7154 0.2179 0.3340; neighbours 1 Si at 1.61 Å, 1 Al at 1.74 Å, 1 Na at 2.58 Å
Volume 220.6 Å³ per formula unit, formation energy -60.58 eV per formula unit

Li2NdAl
Space group Fm-3m (No. 225), 16 atoms in the conventional cell
Cell: a = 6.819 Å
Li ×8 at 0.7500 0.2500 0.2500; neighbours 4 Al at 2.95 Å, 4 Nd at 2.95 Å
Nd ×4 at 0.0000 0.0000 0.5000; neighbours 8 Li at 2.95 Å, 6 Al at 3.41 Å, 12 Nd at 4.82 Å
Al ×4 at 0.0000 0.0000 0.0000; neighbours 8 Li at 2.95 Å, 6 Nd at 3.41 Å
Volume 79.3 Å³ per formula unit, formation energy -0.78 eV per formula unit

LiNiAl2
Space group Fm-3m (No. 225), 16 atoms in the conventional cell
Cell: a = 5.857 Å
Li ×4 at 0.5000 0.5000 0.5000; neighbours 8 Al at 2.54 Å, 6 Ni at 2.93 Å
Al ×8 at 0.2500 0.7500 0.2500; neighbours 4 Ni at 2.54 Å, 4 Li at 2.54 Å, 6 Al at 2.93 Å
Ni ×4 at 0.0000 0.5000 0.5000; neighbours 8 Al at 2.54 Å, 6 Li at 2.93 Å
Volume 50.2 Å³ per formula unit, formation energy -1.85 eV per formula unit

Li4Ni3AlO8
Space group C2/m (No. 12), 32 atoms in the conventional cell
Cell: a = 5.014 Å, b = 2.768 Å, c = 18.974 Å, β = 97.29 °
Li ×4 at 0.8729 0.5000 0.6247; neighbours 6 O at 2.07–2.22 Å
Li ×4 at 0.1256 0.0000 0.8749; neighbours 6 O at 2.08 Å
Al ×2 at 0.0000 0.0000 0.5000; neighbours 6 O at 1.90–1.96 Å
Ni ×4 at 0.2475 0.0000 0.2502; neighbours 6 O at 1.89–2.09 Å
Ni ×2 at 0.0000 0.5000 0.0000; neighbours 6 O at 1.89–2.09 Å
O ×4 at 0.0833 0.0000 0.6931; neighbours 3 Ni at 1.89–2.09 Å, 3 Li at 2.07–2.09 Å
O ×4 at 0.8309 0.0000 0.9433; neighbours 3 Ni at 1.89–2.09 Å, 3 Li at 2.08 Å
O ×4 at 0.3099 0.0000 0.4466; neighbours 3 Al at 1.90–1.96 Å, 3 Li at 2.07–2.22 Å
O ×4 at 0.0789 0.5000 0.1935; neighbours 3 Ni at 1.89–2.09 Å, 3 Li at 2.08 Å
Volume 130.6 Å³ per formula unit, formation energy -31.05 eV per formula unit

Li2NiAlO4
Space group Pna2_1 (No. 33), 32 atoms in the conventional cell
Cell: a = 10.622 Å, b = 6.271 Å, c = 4.913 Å
Li ×4 at 0.8346 0.0060 0.7559; neighbours 4 O at 1.94–1.97 Å
Li ×4 at 0.0831 0.2439 0.7556; neighbours 4 O at 1.96–1.98 Å
Al ×4 at 0.6671 0.0079 0.2614; neighbours 4 O at 1.77 Å
Ni ×4 at 0.4156 0.2427 0.2594; neighbours 4 O at 1.84 Å
O ×4 at 0.3368 0.0046 0.1213; neighbours 1 Al at 1.77 Å, 1 Ni at 1.84 Å, 2 Li at 1.94–1.96 Å
O ×4 at 0.8261 0.0184 0.1555; neighbours 1 Al at 1.77 Å, 1 Ni at 1.85 Å, 2 Li at 1.97 Å
O ×4 at 0.0829 0.2613 0.1582; neighbours 1 Al at 1.77 Å, 1 Ni at 1.85 Å, 2 Li at 1.95–1.98 Å
O ×4 at 0.4060 0.2250 0.6359; neighbours 1 Al at 1.77 Å, 1 Ni at 1.86 Å, 2 Li at 1.94–1.98 Å
Volume 81.8 Å³ per formula unit, formation energy -17.55 eV per formula unit

LiNiAlO3
Space group P-1 (No. 2), 12 atoms in the conventional cell
Cell: a = 5.154 Å, b = 5.246 Å, c = 5.362 Å, α = 67.40 °, β = 68.37 °, γ = 65.35 °
Li ×2 at 0.5668 0.9301 0.7535; neighbours 5 O at 1.97–2.15 Å
Al ×2 at 0.2526 0.5847 0.4121; neighbours 5 O at 1.78–1.96 Å
Ni ×2 at 0.9148 0.2506 0.0900; neighbours 5 O at 1.99–2.08 Å
O ×2 at 0.5791 0.2718 0.4264; neighbours 2 Al at 1.80–1.91 Å, 2 Li at 1.97–2.15 Å, 1 Ni at 1.99 Å
O ×2 at 0.9421 0.5748 0.7162; neighbours 2 Al at 1.82–1.96 Å, 1 Li at 2.06 Å, 2 Ni at 2.07 Å
O ×2 at 0.2515 0.8807 0.1044; neighbours 1 Al at 1.78 Å, 2 Ni at 1.99 Å, 2 Li at 1.99–2.08 Å
Volume 58.9 Å³ per formula unit, formation energy -14.31 eV per formula unit